Crystal structure (calculated, machine-learned potential, ±0.03 eV/atom)

Li7Ti12NbO30
Space group R3 (No. 146), 150 atoms in the conventional cell
Cell: a = 5.059 Å, c = 69.591 Å
Li ×3 at 0.0000 0.0000 0.9756; neighbours 6 O at 1.98–2.38 Å
Li ×3 at 0.0000 0.0000 0.7549; neighbours 3 O at 1.94 Å
Li ×3 at 0.6667 0.3333 0.7248; neighbours 6 O at 1.97–2.34 Å
Li ×3 at 0.6667 0.3333 0.9414; neighbours 6 O at 1.95–2.40 Å
Li ×3 at 0.6667 0.3333 0.8080; neighbours 6 O at 2.00–2.37 Å
Li ×3 at 0.3333 0.6667 0.6927; neighbours 6 O at 2.03–2.27 Å
Li ×3 at 0.3333 0.6667 0.7771; neighbours 6 O at 1.95–2.48 Å
Ti ×3 at 0.0000 0.0000 0.8951; neighbours 6 O at 1.89–2.03 Å, 1 Ti at 2.80 Å
Ti ×3 at 0.0000 0.0000 0.8381; neighbours 6 O at 1.84–2.10 Å
Ti ×3 at 0.0000 0.0000 0.7960; neighbours 6 O at 1.85–2.09 Å
Ti ×3 at 0.0000 0.0000 0.9353; neighbours 6 O at 1.87–2.03 Å, 1 Ti at 2.80 Å
Ti ×3 at 0.0000 0.0000 0.7041; neighbours 6 O at 1.83–2.13 Å
Ti ×3 at 0.6667 0.3333 0.6713; neighbours 6 O at 1.85–2.10 Å
Ti ×3 at 0.6667 0.3333 0.9949; neighbours 6 O at 1.86–2.08 Å
Ti ×3 at 0.6667 0.3333 0.9011; neighbours 6 O at 1.86–2.08 Å
Ti ×3 at 0.6667 0.3333 0.7668; neighbours 6 O at 1.93–1.96 Å
Ti ×3 at 0.3333 0.6667 0.9622; neighbours 6 O at 1.85–2.10 Å
Ti ×3 at 0.3333 0.6667 0.8690; neighbours 6 O at 1.95–1.97 Å, 1 Ti at 2.82 Å
Ti ×3 at 0.3333 0.6667 0.8285; neighbours 6 O at 1.86–2.07 Å, 1 Ti at 2.82 Å
Nb ×3 at 0.3333 0.6667 0.7346; neighbours 6 O at 1.92–2.03 Å
O ×9 at 0.9708 0.2804 0.6823; neighbours 3 Ti at 1.85–2.13 Å, 1 Li at 2.03 Å
O ×9 at 0.6744 0.7052 0.9499; neighbours 2 Ti at 1.85–1.87 Å, 2 Li at 1.95–2.38 Å
O ×9 at 0.6891 0.7209 0.8169; neighbours 3 Ti at 1.86–2.10 Å, 1 Li at 2.00 Å
O ×9 at 0.6245 0.6201 0.7498; neighbours 1 Nb at 1.92 Å, 3 Li at 1.94–2.48 Å, 1 Ti at 1.96 Å
O ×9 at 0.6595 0.6629 0.8837; neighbours 3 Ti at 1.89–2.08 Å
O ×9 at 0.2817 0.3580 0.8498; neighbours 3 Ti at 1.84–2.07 Å
O ×9 at 0.2996 0.3399 0.7162; neighbours 1 Ti at 1.83 Å, 2 Li at 1.97–2.27 Å, 1 Nb at 2.03 Å
O ×9 at 0.9243 0.6790 0.9153; neighbours 3 Ti at 1.86–2.03 Å, 1 Li at 2.40 Å
O ×9 at 0.9553 0.6641 0.7827; neighbours 2 Ti at 1.85–1.93 Å, 2 Li at 1.95–2.37 Å
O ×9 at 0.6116 0.9764 0.9834; neighbours 3 Ti at 1.86–2.10 Å, 1 Li at 1.98 Å
Volume 514.2 Å³ per formula unit, formation energy -3.060 eV/atom